Crystal structures of CaMo2O5 (computed, ±7 meV/atom)

A) P2/c, 105.3 Å³ per formula unit, relative energy 0 meV/atom
   Ca: 8 O at 2.36–2.52 Å
   Mo: 5 O at 1.78–2.13 Å, 1 Mo at 2.45 Å
   O: 2 Mo at 2.02 Å, 2 Ca at 2.36 Å
   O: 3 Mo at 1.98–2.13 Å, 1 Ca at 2.52 Å
   O: 1 Mo at 1.78 Å, 2 Ca at 2.44–2.50 Å

B) Cmcm, 124.7 Å³ per formula unit, relative energy 168 meV/atom
   Ca: 6 O at 2.21–2.46 Å
   Mo: 5 O at 1.71–2.10 Å
   O: 2 Mo at 2.08 Å, 2 Ca at 2.21 Å
   O: 3 Mo at 2.04–2.10 Å, 1 Ca at 2.46 Å
   O: 1 Mo at 1.71 Å, 1 Ca at 2.32 Å


Crystal structures of CaMoF5 (±1.1 kcal/mol)

a) P2_1/c, 106.3 Å³ per formula unit, energy above the lowest 1.1 kcal/mol; a = 5.528 Å, b = 10.568 Å, c = 7.719 Å, β = 109.5 °
   Ca (0.531, 0.018, 0.754): 7 F at 2.19–2.46 Å
   Mo (0.109, 0.755, 0.899): 6 F at 2.00–2.07 Å
   F (0.406, 0.883, 0.945): 1 Mo at 2.07 Å, 2 Ca at 2.31–2.46 Å
   F (0.358, 0.607, 1.000): 1 Mo at 2.05 Å, 2 Ca at 2.29–2.43 Å
   F (0.124, 0.401, 0.701): 1 Mo at 2.00 Å, 1 Ca at 2.20 Å
   F (0.192, 0.139, 0.644): 1 Mo at 2.00 Å, 1 Ca at 2.19 Å
   F (0.137, 0.683, 0.657): 2 Mo at 2.06 Å, 1 Ca at 2.46 Å
b) C2/c, 109.0 Å³ per formula unit, energy above the lowest 0.0 kcal/mol; a = 9.228 Å, b = 6.698 Å, c = 7.769 Å, β = 114.7 °
   Ca (0.500, 0.038, 0.250): 7 F at 2.19–2.46 Å
   Mo (0.500, 0.500, 0.000): 6 F at 2.01–2.06 Å
   F (0.500, 0.602, 0.750): 2 Mo at 2.06 Å, 1 Ca at 2.41 Å
   F (0.239, 0.975, 0.624): 1 Mo at 2.01 Å, 1 Ca at 2.19 Å
   F (0.510, 0.197, 0.969): 1 Mo at 2.05 Å, 2 Ca at 2.29–2.46 Å